Crystal structure (computed, ±0.03 eV per atom)

### CsKZr6BCl15
Space group Pmma (No. 51), 96 atoms in the conventional cell
Cell: a = 18.563 Å, b = 13.965 Å, c = 9.662 Å
Cs ×2 at 0.2500 0.5000 0.8949
Cs ×2 at 0.5000 0.0000 0.5000
K ×4 at 0.2500 0.2512 0.3462
Zr ×2 at 0.2500 0.0000 0.0890
Zr ×4 at 0.8847 0.5000 0.5807
Zr ×8 at 0.4713 0.3836 0.6604
Zr ×8 at 0.3382 0.1168 0.8549
Zr ×2 at 0.2500 0.0000 0.6222
B ×2 at 0.2500 0.0000 0.8561
B ×2 at 0.5000 0.5000 0.5000
Cl ×4 at 0.5000 0.2448 0.5000
Cl ×8 at 0.3392 0.3744 0.5884
Cl ×4 at 0.4370 0.5000 0.8521
Cl ×4 at 0.2500 0.2561 0.8606
Cl ×8 at 0.4386 0.2511 0.8472
Cl ×8 at 0.3449 0.1287 0.5905
Cl ×8 at 0.9018 0.3699 0.7621
Cl ×2 at 0.2500 0.0000 0.3554
Cl ×4 at 0.4435 0.0000 0.8501
Cl ×8 at 0.3472 0.1283 0.1178
Cl ×2 at 0.2500 0.5000 0.3112
Volume 626.2 Å³ per formula unit, formation energy -50.09 eV per formula unit